Crystal structure (calculated, machine-learned potential, ±0.03 eV per atom)

### Na3Al3TaP5SO24
Space group P1 (No. 1), 111 atoms in the conventional cell
Cell: a = 8.390 Å, b = 8.406 Å, c = 21.462 Å, α = 90.00 °, β = 90.02 °, γ = 119.90 °
Na: neighbours 6 to 8 O at 2.27–2.84 Å
Ta: neighbours 6 O at 1.89–2.04 Å
Al: neighbours 6 O at 1.81–2.09 Å
P: neighbours 4 O at 1.49–1.60 Å
S: neighbours 4 O at 1.45–1.50 Å
O: neighbours 0 to 1 P at 1.49–1.60 Å, 0 to 1 Al at 1.81–2.09 Å, 0 to 2 Na at 2.27–2.84 Å, 0 to 1 S at 1.45–1.50 Å, 0 to 1 Ta at 1.89–2.04 Å
Volume 437.4 Å³ per formula unit, formation energy -101.04 eV per formula unit